Relaxed crystal structure (computed, from a machine-learned potential, ±3 kJ/mol per atom)

ZrO2
Space group Pnma (No. 62), 24 atoms in the conventional cell
Cell: a = 19.983 Å, b = 3.252 Å, c = 4.907 Å
Zr ×4 at 0.5708 0.2500 0.5031
Zr ×4 at 0.6899 0.7500 0.0015
O ×4 at 0.5230 0.7500 0.6889
O ×4 at 0.6437 0.2500 0.8065
O ×4 at 0.6148 0.7500 0.2960
O ×4 at 0.7637 0.7500 0.6950
Volume 39.9 Å³ per formula unit, formation energy -1067 kJ/mol